# Relaxed crystal structures (calculated, ±0.05 eV/atom)

### Ca2H4AsF13
Space group P4_122 (No. 91), 80 atoms in the conventional cell
Cell: a = 7.119 Å, c = 17.476 Å
Ca ×8 at 0.2421 0.2267 0.0362; neighbours 9 F at 2.32–2.61 Å
As ×4 at 0.5000 0.7184 0.0000; neighbours 6 F at 1.71 Å
H ×8 at 0.1185 0.0374 0.1896; neighbours 1 F at 0.97 Å
H ×8 at 0.6098 0.1296 0.1274
F ×8 at 0.1121 0.3336 0.2661; neighbours 1 As at 1.71 Å, 1 Ca at 2.52 Å
F ×4 at 0.0000 0.0154 0.0000; neighbours 2 Ca at 2.37 Å
F ×8 at 0.6662 0.0618 0.1784; neighbours 2 Ca at 2.38–2.40 Å
F ×8 at 0.5565 0.2031 0.0712; neighbours 2 Ca at 2.33–2.37 Å
F ×8 at 0.4534 0.3324 0.2635; neighbours 1 As at 1.72 Å, 1 Ca at 2.40 Å
F ×8 at 0.2815 0.4473 0.1544; neighbours 1 As at 1.71 Å, 1 Ca at 2.61 Å
F ×8 at 0.2100 0.0614 0.1498; neighbours 1 H at 0.97 Å, 1 Ca at 2.32 Å
Volume 221.4 Å³ per formula unit, formation energy -2.662 eV/atom

### Ca2Xe5As4F34
Space group P2_1/c (No. 14), 90 atoms in the conventional cell
Cell: a = 8.243 Å, b = 22.892 Å, c = 8.451 Å, β = 117.30 °
Ca ×4 at 0.5836 0.8867 0.1664; neighbours 9 F at 2.30–2.66 Å
As ×4 at 0.6589 0.5120 0.3194; neighbours 6 F at 1.69–1.76 Å
As ×4 at 0.1853 0.8264 0.6999; neighbours 6 F at 1.71–1.77 Å
Xe ×4 at 0.0707 0.6496 0.6485; neighbours 2 F at 2.00–2.03 Å
Xe ×4 at 0.3519 0.2905 0.9149; neighbours 2 F at 2.00–2.02 Å
Xe ×2 at 0.0000 0.0000 0.5000; neighbours 2 F at 2.02 Å
F ×4 at 0.2006 0.3465 0.4274; neighbours 1 Xe at 2.03 Å, 1 Ca at 2.44 Å
F ×4 at 0.5559 0.5217 0.7919; neighbours 1 As at 1.76 Å, 1 Ca at 2.41 Å
F ×4 at 0.8772 0.2810 0.6751; neighbours 1 As at 1.72 Å
F ×4 at 0.0616 0.6186 0.2300; neighbours 1 As at 1.71 Å
F ×4 at 0.3386 0.6481 0.7246; neighbours 1 Xe at 2.00 Å, 1 Ca at 2.42 Å
F ×4 at 0.6224 0.3480 0.6024; neighbours 1 As at 1.77 Å, 1 Ca at 2.30 Å
F ×4 at 0.8673 0.9573 0.9413; neighbours 1 As at 1.70 Å
F ×4 at 0.6224 0.7817 0.2083; neighbours 1 Xe at 2.02 Å, 1 Ca at 2.43 Å
F ×4 at 0.3185 0.1385 0.5339; neighbours 1 Xe at 2.00 Å, 1 Ca at 2.35 Å
F ×4 at 0.0007 0.6965 0.0081; neighbours 1 As at 1.72 Å
F ×4 at 0.5789 0.5480 0.4531; neighbours 1 As at 1.75 Å, 1 Ca at 2.33 Å
F ×4 at 0.5854 0.9315 0.6744; neighbours 1 As at 1.69 Å
F ×4 at 0.7144 0.0467 0.9653; neighbours 1 As at 1.74 Å, 1 Ca at 2.66 Å
F ×4 at 0.6824 0.2715 0.8180; neighbours 1 As at 1.71 Å
F ×4 at 0.2527 0.8723 0.5815; neighbours 1 As at 1.71 Å
F ×4 at 0.8788 0.5669 0.8314; neighbours 1 Xe at 2.02 Å, 1 Ca at 2.43 Å
F ×4 at 0.2668 0.9741 0.3089; neighbours 1 As at 1.71 Å
Volume 708.6 Å³ per formula unit, formation energy -1.996 eV/atom

### Ca3Fe3As4O16
Space group P2_1/c (No. 14), 52 atoms in the conventional cell
Cell: a = 9.011 Å, b = 5.062 Å, c = 17.148 Å, β = 116.40 °
Ca ×4 at 0.6920 0.5382 0.2315; neighbours 8 O at 2.30–3.07 Å
Ca ×2 at 0.0000 0.5000 0.5000; neighbours 6 O at 2.27–2.44 Å
Fe ×4 at 0.7982 0.4629 0.6208; neighbours 5 O at 2.02–2.15 Å
Fe ×2 at 0.5000 0.0000 0.5000; neighbours 4 O at 1.99–2.03 Å
As ×4 at 0.9588 0.0214 0.3427; neighbours 4 O at 1.65–1.70 Å
As ×4 at 0.5613 0.4867 0.4016; neighbours 4 O at 1.65–1.72 Å
O ×4 at 0.1912 0.4638 0.2589; neighbours 1 As at 1.69 Å, 1 Fe at 2.06 Å, 2 Ca at 2.37–3.07 Å
O ×4 at 0.2581 0.9514 0.0101; neighbours 1 As at 1.67 Å, 1 Fe at 2.07 Å, 1 Ca at 2.27 Å
O ×4 at 0.5631 0.3773 0.3112; neighbours 1 As at 1.65 Å, 2 Ca at 2.30–2.70 Å
O ×4 at 0.8562 0.4203 0.1509; neighbours 1 As at 1.70 Å, 1 Fe at 2.02 Å, 1 Ca at 2.50 Å
O ×4 at 0.4856 0.7043 0.8947; neighbours 1 As at 1.69 Å, 1 Fe at 2.03 Å, 1 Ca at 2.38 Å
O ×4 at 0.9050 0.6379 0.9101; neighbours 1 As at 1.65 Å, 1 Ca at 2.30 Å
O ×4 at 0.4173 0.2998 0.4169; neighbours 1 As at 1.72 Å, 2 Fe at 1.99–2.13 Å, 1 Ca at 2.64 Å
O ×4 at 0.0287 0.6462 0.6415; neighbours 1 As at 1.70 Å, 1 Fe at 2.15 Å, 2 Ca at 2.44–2.66 Å
Volume 350.3 Å³ per formula unit, formation energy -2.085 eV/atom

### CaFeAsO5
Space group P2_12_12_1 (No. 19), 32 atoms in the conventional cell
Cell: a = 5.865 Å, b = 7.533 Å, c = 8.924 Å
Ca ×4 at 0.9797 0.8373 0.1641; neighbours 8 O at 2.27–2.86 Å
Fe ×4 at 0.2516 0.7586 0.4934; neighbours 6 O at 1.86–2.12 Å
As ×4 at 0.4798 0.0981 0.3030; neighbours 4 O at 1.67–1.70 Å
O ×4 at 0.5086 0.9189 0.4180; neighbours 1 As at 1.70 Å, 2 Fe at 2.05–2.11 Å, 1 Ca at 2.86 Å
O ×4 at 0.4065 0.2628 0.4188; neighbours 1 As at 1.67 Å, 2 Ca at 2.41–2.45 Å
O ×4 at 0.7334 0.1280 0.2171; neighbours 1 As at 1.69 Å, 1 Fe at 2.12 Å, 2 Ca at 2.54–2.67 Å
O ×4 at 0.2570 0.0756 0.1852; neighbours 1 As at 1.69 Å, 1 Fe at 2.12 Å, 2 Ca at 2.43–2.76 Å
O ×4 at 0.9905 0.8674 0.4176; neighbours 2 Fe at 1.86 Å, 1 Ca at 2.27 Å
Volume 98.6 Å³ per formula unit, formation energy -2.148 eV/atom

### CaFe2As2O10
Space group C2 (No. 5), 30 atoms in the conventional cell
Cell: a = 8.752 Å, b = 5.890 Å, c = 7.599 Å, β = 113.56 °
Ca ×2 at 0.0000 0.9998 0.5000; neighbours 6 O at 2.39–2.43 Å
Fe ×4 at 0.7453 0.7397 0.0041; neighbours 6 O at 1.71–2.03 Å
As ×4 at 0.0756 0.5004 0.2852; neighbours 4 O at 1.63–1.72 Å
O ×4 at 0.7738 0.5041 0.5008; neighbours 1 As at 1.63 Å, 1 Ca at 2.39 Å
O ×4 at 0.9529 0.7350 0.2375; neighbours 1 As at 1.70 Å, 1 Fe at 1.97 Å, 1 Ca at 2.43 Å
O ×4 at 0.0472 0.2667 0.7586; neighbours 1 As at 1.70 Å, 1 Fe at 1.98 Å, 1 Ca at 2.42 Å
O ×4 at 0.3313 0.5060 0.9259; neighbours 2 Fe at 1.71–1.93 Å
O ×4 at 0.1660 0.4981 0.1209; neighbours 1 As at 1.72 Å, 2 Fe at 2.02 Å
Volume 179.5 Å³ per formula unit, formation energy -1.658 eV/atom

### CaFeSbAs2O7
Space group I4_1/a (No. 88), 192 atoms in the conventional cell, origin choice 2
Cell: a = 16.085 Å, c = 10.678 Å
Ca ×16 at 0.8114 0.4008 0.7738; neighbours 8 O at 2.39–2.54 Å
Fe ×16 at 0.7380 0.2429 0.4927; neighbours 5 O at 1.88–2.13 Å
Sb ×16 at 0.6775 0.0771 0.2316; neighbours 4 O at 1.97–2.32 Å
As ×16 at 0.5484 0.1346 0.5098; neighbours 3 O at 1.76 Å
As ×16 at 0.4355 0.8527 0.0469; neighbours 3 O at 1.73–1.83 Å
O ×16 at 0.1981 0.3284 0.6309; neighbours 1 As at 1.73 Å, 1 Fe at 2.13 Å, 2 Ca at 2.39–2.54 Å
O ×16 at 0.4110 0.2962 0.8094; neighbours 2 As at 1.80–1.83 Å, 1 Ca at 2.49 Å
O ×16 at 0.4056 0.5036 0.1680; neighbours 1 Fe at 1.91 Å, 1 Sb at 1.98 Å, 1 Ca at 2.42 Å
O ×16 at 0.1507 0.1702 0.9639; neighbours 1 As at 1.76 Å, 1 Fe at 1.89 Å, 1 Ca at 2.41 Å
O ×16 at 0.5674 0.0760 0.3724; neighbours 1 As at 1.77 Å, 1 Fe at 2.00 Å, 1 Sb at 2.32 Å
O ×16 at 0.7531 0.0153 0.1007; neighbours 2 Sb at 1.97–2.10 Å, 2 Ca at 2.45 Å
O ×16 at 0.4392 0.4454 0.6222; neighbours 1 As at 1.77 Å, 1 Fe at 1.88 Å, 1 Ca at 2.44 Å
Volume 172.7 Å³ per formula unit, formation energy -1.898 eV/atom

### CaZnFeAs2O10
Space group P-1 (No. 2), 15 atoms in the conventional cell
Cell: a = 5.168 Å, b = 5.349 Å, c = 7.372 Å, α = 71.98 °, β = 72.32 °, γ = 72.09 °
Ca ×1 at 0.0000 0.0000 0.0000; neighbours 8 O at 2.35–3.11 Å
Zn ×1 at 0.5000 0.0000 0.5000; neighbours 6 O at 1.97–2.27 Å
Fe ×1 at 0.0000 0.5000 0.5000; neighbours 6 O at 1.64–1.96 Å
As ×2 at 0.4145 0.4372 0.7847; neighbours 4 O at 1.64–1.74 Å
O ×2 at 0.9121 0.7715 0.5839; neighbours 1 Fe at 1.64 Å, 1 Zn at 2.27 Å
O ×2 at 0.3169 0.3337 0.6191; neighbours 1 As at 1.74 Å, 1 Fe at 1.93 Å, 1 Zn at 2.07 Å, 1 Ca at 3.11 Å
O ×2 at 0.7265 0.7233 0.9968; neighbours 1 As at 1.64 Å, 1 Ca at 2.35 Å
O ×2 at 0.3206 0.7768 0.7451; neighbours 1 As at 1.68 Å, 1 Zn at 1.97 Å, 1 Ca at 2.45 Å
O ×2 at 0.7698 0.3203 0.7388; neighbours 1 As at 1.71 Å, 1 Fe at 1.96 Å, 1 Ca at 2.48 Å
Volume 179.4 Å³ per formula unit, formation energy -1.563 eV/atom

### RbCaFe4As4
Space group P4/mmm (No. 123), 10 atoms in the conventional cell
Cell: a = 3.875 Å, c = 12.830 Å
Rb ×1 at 0.5000 0.5000 0.5000; neighbours 8 As at 3.48 Å, 8 Rb at 3.87–5.48 Å, 8 Fe at 4.04 Å
Ca ×1 at 0.0000 0.0000 0.0000; neighbours 8 As at 3.13 Å, 8 Fe at 3.47 Å, 4 Ca at 3.87 Å
Fe ×4 at 0.5000 0.0000 0.7759; neighbours 4 As at 2.37–2.38 Å, 4 Fe at 2.74 Å, 2 Ca at 3.47 Å, 2 Rb at 4.04 Å
As ×2 at 0.0000 0.0000 0.6677; neighbours 4 Fe at 2.38 Å, 4 Rb at 3.48 Å
As ×2 at 0.5000 0.5000 0.8817; neighbours 4 Fe at 2.37 Å, 4 Ca at 3.13 Å
Volume 192.6 Å³ per formula unit, formation energy -0.417 eV/atom

* * *

# Relaxed crystal structures (±1.2 kcal/mol per atom)

### SrCa2Fe6As6
Space group C2/m (No. 12), 30 atoms in the conventional cell
Cell: a = 15.759 Å, b = 5.595 Å, c = 6.210 Å, β = 107.96 °
Sr ×2 at 0.0000 0.0000 0.0000; neighbours 8 As at 3.18 Å, 8 Fe at 3.41–3.42 Å, 4 Ca at 3.96 Å
Ca ×4 at 0.8331 0.5000 0.6657; neighbours 8 As at 3.17–3.20 Å, 8 Fe at 3.39–3.42 Å, 2 Ca at 3.95 Å, 2 Sr at 3.96 Å
Fe ×8 at 0.6678 0.2497 0.8329; neighbours 4 As at 2.34–2.36 Å, 4 Fe at 2.78–2.81 Å, 3 Ca at 3.39–3.42 Å, 1 Sr at 3.42 Å
Fe ×4 at 0.5000 0.7507 0.5000; neighbours 4 As at 2.34 Å, 4 Fe at 2.79–2.81 Å, 2 Ca at 3.40 Å, 2 Sr at 3.41 Å
As ×4 at 0.6217 0.5000 0.5164; neighbours 4 Fe at 2.34 Å, 3 Ca at 3.17 Å, 1 Sr at 3.19 Å
As ×4 at 0.9536 0.5000 0.1822; neighbours 4 Fe at 2.34 Å, 2 Ca at 3.18–3.20 Å, 2 Sr at 3.19 Å
As ×4 at 0.7881 0.0000 0.8468; neighbours 4 Fe at 2.34–2.36 Å, 3 Ca at 3.17 Å, 1 Sr at 3.18 Å
Volume 260.4 Å³ per formula unit, formation energy -189 kcal/mol

### Ca3GaAs3
Space group Pnma (No. 62), 28 atoms in the conventional cell
Cell: a = 12.136 Å, b = 4.180 Å, c = 13.373 Å
Ca ×4 at 0.7285 0.2500 0.2158; neighbours 5 As at 2.90–3.02 Å, 2 Ga at 3.09 Å, 7 Ca at 3.45–4.18 Å
Ca ×4 at 0.4370 0.2500 0.1084; neighbours 6 As at 2.95–3.27 Å, 7 Ca at 3.45–4.18 Å, 2 Ga at 3.63 Å
Ca ×4 at 0.6492 0.2500 0.5020; neighbours 6 As at 2.94–3.30 Å, 3 Ga at 3.59–3.72 Å, 8 Ca at 3.79–4.18 Å
Ga ×4 at 0.4361 0.2500 0.7023; neighbours 4 As at 2.51–2.55 Å, 7 Ca at 3.09–3.72 Å
As ×4 at 0.3917 0.2500 0.8870; neighbours 1 Ga at 2.53 Å, 6 Ca at 2.90–3.30 Å
As ×4 at 0.2488 0.2500 0.6223; neighbours 1 Ga at 2.51 Å, 6 Ca at 2.94–3.08 Å
As ×4 at 0.9588 0.2500 0.1483; neighbours 2 Ga at 2.55 Å, 5 Ca at 2.94–3.27 Å
Volume 169.6 Å³ per formula unit, formation energy -185 kcal/mol

### KCaH16AsO12
Space group P1 (No. 1), 31 atoms in the conventional cell
Cell: a = 6.675 Å, b = 7.372 Å, c = 7.494 Å, α = 82.72 °, β = 65.07 °, γ = 80.70 °
K ×1 at 0.5943 0.9192 0.5093; neighbours 7 O at 2.67–3.06 Å, 2 H at 2.86–2.88 Å
Ca ×1 at 0.8492 0.0237 0.8664; neighbours 7 O at 2.25–2.51 Å
As ×1 at 0.4547 0.4598 0.3580; neighbours 2 O at 1.67 Å
H ×1 at 0.9493 0.4238 0.6791; neighbours 1 H at 0.74 Å
H ×1 at 0.6611 0.6701 0.8136; neighbours 1 H at 0.74 Å, 1 K at 2.88 Å
H ×1 at 0.5501 0.6481 0.8280; neighbours 1 H at 0.74 Å, 1 K at 2.86 Å
H ×1 at 0.0212 0.4238 0.7325; neighbours 1 H at 0.74 Å
H ×1 at 0.4290 0.8412 0.1767; neighbours 1 O at 0.99 Å
H ×1 at 0.9701 0.1763 0.4924; neighbours 1 O at 1.01 Å
H ×1 at 0.1568 0.7991 0.4985; neighbours 1 O at 0.98 Å
H ×1 at 0.4178 0.1772 0.1956; neighbours 1 O at 0.99 Å
H ×1 at 0.9194 0.6778 0.1211; neighbours 1 O at 0.98 Å
H ×1 at 0.0932 0.2608 0.9876; neighbours 1 O at 0.98 Å
H ×1 at 0.0758 0.6380 0.9067; neighbours 1 O at 0.97 Å
H ×1 at 0.9228 0.1893 0.1921; neighbours 1 O at 0.97 Å
H ×1 at 0.3249 0.4214 0.9868; neighbours 1 O at 0.97 Å
H ×1 at 0.8464 0.4752 0.4151; neighbours 1 O at 0.98 Å
H ×1 at 0.0592 0.5603 0.3102; neighbours 1 O at 0.97 Å
H ×1 at 0.4414 0.3355 0.7827; neighbours 1 O at 1.00 Å
O ×1 at 0.8990 0.5945 0.3562; neighbours 2 H at 0.97 Å, 1 K at 2.89 Å
O ×1 at 0.3003 0.4068 0.8703; neighbours 2 H at 0.97–1.00 Å
O ×1 at 0.4104 0.6885 0.3641; neighbours 1 As at 1.67 Å, 1 K at 2.80 Å
O ×1 at 0.3241 0.4048 0.2281; neighbours 1 As at 1.67 Å
O ×1 at 0.6631 0.1865 0.6795; neighbours 1 O at 1.49 Å, 1 Ca at 2.35 Å, 1 K at 2.67 Å
O ×1 at 0.8297 0.2338 0.4785; neighbours 1 H at 1.01 Å, 1 O at 1.49 Å, 1 K at 2.94 Å
O ×1 at 0.5331 0.0685 0.1674; neighbours 1 H at 0.99 Å, 1 O at 1.45 Å, 1 Ca at 2.37 Å, 1 K at 2.82 Å
O ×1 at 0.0268 0.8863 0.5669; neighbours 1 H at 0.98 Å, 1 O at 1.50 Å, 1 Ca at 2.33 Å, 1 K at 3.06 Å
O ×1 at 0.1386 0.0457 0.5705; neighbours 1 O at 1.50 Å, 1 Ca at 2.25 Å, 1 K at 2.89 Å
O ×1 at 0.4611 0.9457 0.0748; neighbours 1 H at 0.99 Å, 1 O at 1.45 Å, 1 Ca at 2.51 Å
O ×1 at 0.9576 0.7271 0.9847; neighbours 2 H at 0.97 Å, 1 Ca at 2.37 Å
O ×1 at 0.9645 0.1910 0.0515; neighbours 2 H at 0.97 Å, 1 Ca at 2.38 Å
Volume 329.3 Å³ per formula unit, formation energy -696 kcal/mol